## Relaxed crystal structures (computed, machine-learned potential, ±0.03 eV/atom)

LiMnBO4
Space group Pnma (No. 62), 28 atoms in the conventional cell
Cell: a = 9.319 Å, b = 5.413 Å, c = 4.389 Å
Li ×4 at 0.5000 0.5000 0.0000; neighbours 6 O at 1.97–2.01 Å
Mn ×4 at 0.7700 0.7500 0.9905; neighbours 6 O at 1.84–1.93 Å
B ×4 at 0.5899 0.7500 0.4383; neighbours 4 O at 1.40–1.54 Å
O ×8 at 0.6701 0.5389 0.2740; neighbours 1 B at 1.54 Å, 2 Mn at 1.91–1.93 Å, 1 Li at 2.00 Å
O ×4 at 0.9459 0.7500 0.1825; neighbours 1 B at 1.44 Å, 1 Mn at 1.84 Å, 2 Li at 2.01 Å
O ×4 at 0.6021 0.7500 0.7569; neighbours 1 B at 1.40 Å, 1 Mn at 1.87 Å, 2 Li at 1.97 Å
Volume 55.3 Å³ per formula unit, formation energy −2.269 eV/atom

LiMn2B2O6
Space group P1 (No. 1), 66 atoms in the conventional cell
Cell: a = 8.902 Å, b = 9.000 Å, c = 10.062 Å, α = 88.01 °, β = 89.60 °, γ = 60.69 °
Li: neighbours 4 O at 1.83–2.16 Å
Mn: neighbours 5 O at 1.84–2.51 Å
B: neighbours 3 O at 1.33–1.44 Å
O: neighbours 1 B at 1.33–1.44 Å, 0 to 1 Li at 1.83–2.16 Å, 1 to 2 Mn at 1.84–2.51 Å
Volume 117.1 Å³ per formula unit, formation energy −2.368 eV/atom

Li2Mn3B3O9
Space group P1 (No. 1), 85 atoms in the conventional cell
Cell: a = 8.042 Å, b = 8.074 Å, c = 15.394 Å, α = 91.27 °, β = 90.86 °, γ = 119.52 °
Li: neighbours 4 to 5 O at 1.84–2.47 Å
Mn: neighbours 5 to 6 O at 1.88–2.51 Å
B: neighbours 3 O at 1.35–1.40 Å
O: neighbours 1 B at 1.35–1.40 Å, 0 to 2 Li at 1.84–2.47 Å, 1 to 2 Mn at 1.88–2.51 Å
Volume 173.9 Å³ per formula unit, formation energy −2.390 eV/atom

Li11Mn12B12O36
Space group P1 (No. 1), 71 atoms in the conventional cell
Cell: a = 8.692 Å, b = 8.697 Å, c = 10.289 Å, α = 99.37 °, β = 97.89 °, γ = 108.45 °
Li: neighbours 4 O at 1.86–2.03 Å
Mn: neighbours 5 O at 1.89–2.24 Å
B: neighbours 3 O at 1.35–1.41 Å
O: neighbours 1 B at 1.35–1.41 Å, 0 to 2 Li at 1.86–2.03 Å, 1 to 2 Mn at 1.89–2.24 Å
Volume 713.0 Å³ per formula unit, formation energy −2.468 eV/atom

Li2Mn3B3O9
Space group P1 (No. 1), 34 atoms in the conventional cell
Cell: a = 5.998 Å, b = 7.719 Å, c = 8.879 Å, α = 113.87 °, β = 103.52 °, γ = 98.87 °
Li ×1 at 0.4993 0.1723 0.0515; neighbours 4 O at 1.88–1.98 Å
Li ×1 at 0.8298 0.4846 0.7098; neighbours 4 O at 1.84–2.00 Å
Li ×1 at 0.1788 0.4848 0.2781; neighbours 4 O at 1.87–2.05 Å
Li ×1 at 0.1603 0.8455 0.3963; neighbours 4 O at 1.88–1.99 Å
Mn ×1 at 0.8764 0.1166 0.2606; neighbours 5 O at 2.02–2.33 Å
Mn ×1 at 0.4471 0.1934 0.4017; neighbours 5 O at 2.06–2.18 Å
Mn ×1 at 0.7830 0.5352 0.0612; neighbours 5 O at 2.06–2.23 Å
Mn ×1 at 0.2376 0.4825 0.9280; neighbours 5 O at 1.91–2.05 Å
Mn ×1 at 0.5742 0.8224 0.6205; neighbours 5 O at 2.06–2.22 Å
Mn ×1 at 0.1142 0.8568 0.7344; neighbours 5 O at 1.88–2.05 Å
B ×1 at 0.9079 0.1437 0.9387; neighbours 3 O at 1.35–1.41 Å
B ×1 at 0.4358 0.2062 0.7337; neighbours 3 O at 1.34–1.41 Å
B ×1 at 0.7894 0.5293 0.3965; neighbours 3 O at 1.36–1.41 Å
B ×1 at 0.2001 0.4713 0.5958; neighbours 3 O at 1.37–1.40 Å
B ×1 at 0.5355 0.7992 0.2754; neighbours 3 O at 1.36–1.39 Å
B ×1 at 0.1339 0.8588 0.0602; neighbours 3 O at 1.35–1.41 Å
O ×1 at 0.7631 0.0680 0.0059; neighbours 1 B at 1.35 Å, 1 Li at 1.93 Å, 1 Mn at 2.06 Å
O ×1 at 0.9120 0.0226 0.7711; neighbours 1 B at 1.41 Å, 2 Mn at 1.88–2.09 Å
O ×1 at 0.3225 0.0066 0.6478; neighbours 1 B at 1.38 Å, 1 Li at 1.96 Å, 2 Mn at 2.05–2.22 Å
O ×1 at 0.6468 0.3380 0.3034; neighbours 1 B at 1.37 Å, 1 Li at 1.96 Å, 2 Mn at 2.08–2.33 Å
O ×1 at 0.5574 0.3023 0.6680; neighbours 1 B at 1.34 Å, 1 Li at 1.84 Å, 1 Mn at 2.06 Å
O ×1 at 0.9141 0.6177 0.3242; neighbours 1 B at 1.36 Å, 2 Li at 1.88–2.05 Å, 1 Mn at 2.06 Å
O ×1 at 0.4428 0.3122 0.9079; neighbours 1 B at 1.41 Å, 2 Mn at 1.92–2.17 Å, 1 Li at 1.98 Å
O ×1 at 0.8185 0.6331 0.5753; neighbours 1 B at 1.41 Å, 1 Li at 1.96 Å, 2 Mn at 2.01–2.22 Å
O ×1 at 0.0240 0.6539 0.9617; neighbours 1 B at 1.41 Å, 2 Mn at 1.97–2.13 Å, 1 Li at 2.00 Å
O ×1 at 0.0280 0.3427 0.0213; neighbours 1 B at 1.38 Å, 1 Li at 1.98 Å, 2 Mn at 2.05–2.23 Å
O ×1 at 0.1831 0.3600 0.4251; neighbours 1 B at 1.38 Å, 1 Li at 1.91 Å, 2 Mn at 2.12–2.18 Å
O ×1 at 0.5171 0.6850 0.1023; neighbours 1 B at 1.39 Å, 2 Mn at 1.92–2.12 Å
O ×1 at 0.1022 0.3847 0.6816; neighbours 1 B at 1.37 Å, 1 Mn at 1.91 Å, 1 Li at 1.94 Å
O ×1 at 0.4187 0.7170 0.3556; neighbours 1 B at 1.37 Å, 2 Li at 1.87–1.99 Å, 1 Mn at 2.06 Å
O ×1 at 0.3036 0.6753 0.6766; neighbours 1 B at 1.40 Å, 2 Mn at 1.92–2.11 Å
O ×1 at 0.6612 0.9932 0.3561; neighbours 1 B at 1.36 Å, 2 Mn at 2.02–2.13 Å
O ×1 at 0.1333 0.9491 0.2291; neighbours 1 B at 1.38 Å, 1 Li at 1.94 Å, 2 Mn at 2.16 Å
O ×1 at 0.2353 0.9601 0.9881; neighbours 1 B at 1.35 Å, 1 Li at 1.88 Å, 1 Mn at 1.96 Å
Volume 175.5 Å³ per formula unit, formation energy −2.413 eV/atom

Li3Mn4B4O12
Space group P-1 (No. 2), 46 atoms in the conventional cell
Cell: a = 6.037 Å, b = 8.876 Å, c = 9.159 Å, α = 82.47 °, β = 83.48 °, γ = 76.45 °
Li ×2 at 0.8256 0.2852 0.0033; neighbours 4 O at 1.88–1.99 Å
Li ×2 at 0.5770 0.7820 0.2351; neighbours 4 O at 1.89–1.99 Å
Li ×2 at 0.6789 0.7204 0.5016; neighbours 4 O at 1.87–2.01 Å
Mn ×2 at 0.7782 0.9464 0.9626; neighbours 5 O at 2.06–2.26 Å
Mn ×2 at 0.9787 0.5317 0.2675; neighbours 5 O at 2.05–2.25 Å
Mn ×2 at 0.7392 0.0480 0.5215; neighbours 5 O at 2.07–2.24 Å
Mn ×2 at 0.5121 0.4436 0.2343; neighbours 5 O at 1.92–2.01 Å
B ×2 at 0.7594 0.6119 0.9779; neighbours 3 O at 1.34–1.42 Å
B ×2 at 0.9716 0.8716 0.2674; neighbours 3 O at 1.37–1.39 Å
B ×2 at 0.6974 0.3889 0.5237; neighbours 3 O at 1.35–1.40 Å
B ×2 at 0.5269 0.1191 0.2284; neighbours 3 O at 1.38 Å
O ×2 at 0.7336 0.4953 0.8926; neighbours 1 B at 1.42 Å, 2 Mn at 1.92–2.13 Å, 1 Li at 1.99 Å
O ×2 at 0.8854 0.7143 0.9178; neighbours 1 B at 1.34 Å, 1 Li at 1.96 Å, 1 Mn at 2.09 Å
O ×2 at 0.6000 0.2464 0.1542; neighbours 1 B at 1.38 Å, 1 Li at 1.88 Å, 1 Mn at 1.92 Å
O ×2 at 0.3176 0.4002 0.8744; neighbours 1 B at 1.38 Å, 1 Li at 1.96 Å, 2 Mn at 2.01–2.25 Å
O ×2 at 0.0569 0.8779 0.1199; neighbours 1 B at 1.39 Å, 1 Li at 1.91 Å, 2 Mn at 2.06–2.26 Å
O ×2 at 0.8670 0.7530 0.3288; neighbours 1 B at 1.38 Å, 2 Li at 1.87–1.99 Å, 1 Mn at 2.05 Å
O ×2 at 0.9835 0.9871 0.3497; neighbours 1 B at 1.37 Å, 2 Mn at 2.07–2.10 Å
O ×2 at 0.7453 0.4045 0.3708; neighbours 1 B at 1.39 Å, 2 Mn at 1.93–2.08 Å
O ×2 at 0.5303 0.9949 0.1503; neighbours 1 B at 1.39 Å, 1 Li at 1.92 Å, 2 Mn at 2.16 Å
O ×2 at 0.7306 0.5082 0.5989; neighbours 1 B at 1.40 Å, 1 Li at 1.95 Å, 2 Mn at 2.01–2.19 Å
O ×2 at 0.4489 0.1157 0.3759; neighbours 1 B at 1.38 Å, 1 Li at 1.92 Å, 2 Mn at 2.11–2.24 Å
O ×2 at 0.3926 0.7287 0.4057; neighbours 1 B at 1.35 Å, 2 Li at 1.89–2.01 Å, 1 Mn at 2.12 Å
Volume 235.7 Å³ per formula unit, formation energy −2.430 eV/atom